Crystal structure (calculated, machine-learned potential, ±3 kJ/mol per atom)

LiCo2P2O8
Space group P1 (No. 1), 78 atoms in the conventional cell
Cell: a = 8.033 Å, b = 8.698 Å, c = 14.772 Å, α = 91.60 °, β = 90.56 °, γ = 91.20 °
Li: neighbours 3 to 4 O at 1.83–2.22 Å
Co: neighbours 4 O at 1.81–2.02 Å
P: neighbours 4 O at 1.50–1.57 Å
O: neighbours 1 P at 1.50–1.57 Å, 1 Co at 1.81–2.02 Å, 0 to 1 Li at 1.83–2.22 Å
Volume 171.9 Å³ per formula unit, formation energy -2610 kJ/mol